Relaxed crystal structures (computed, ±5 kJ/mol per atom)

### GdRh2Si2
Space group I4/mmm (No. 139), 10 atoms in the conventional cell
Cell: a = 4.037 Å, c = 9.940 Å
Gd ×2 at 0.5000 0.5000 0.5000
Si ×4 at 0.5000 0.5000 0.1229
Rh ×4 at 0.0000 0.5000 0.2500
Volume 81.0 Å³ per formula unit, formation energy -543 kJ/mol
Same arrangement of atoms: NdCo2Ge2, UCu2Si2, YRu2P2, UFe2Si2

### GdRh3Si2
Space group P6/mmm (No. 191), 6 atoms in the conventional cell
Cell: a = 5.489 Å, c = 3.627 Å
Gd ×1 at 0.0000 0.0000 0.0000
Si ×2 at 0.6667 0.3333 0.0000
Rh ×3 at 0.5000 0.0000 0.5000
Volume 94.6 Å³ per formula unit, formation energy -589 kJ/mol
Same arrangement of atoms: SmRh3Si2, LaIr3Ge2, CePt3Al2, DyRh3Si2

### GdRh2Sn
Space group Fm-3m (No. 225), 16 atoms in the conventional cell
Cell: a = 6.597 Å
Gd ×4 at 0.0000 0.0000 0.0000
Sn ×4 at 0.0000 0.5000 0.0000
Rh ×8 at 0.2500 0.7500 0.2500
Volume 71.8 Å³ per formula unit, formation energy -306 kJ/mol
Same arrangement of atoms: TbYRh2, TmLuIr2, PaTc2In

* * *

Relaxed crystal structures (±0.05 eV per atom)

### TbGdRh2
Space group Fm-3m (No. 225), 16 atoms in the conventional cell
Cell: a = 6.833 Å
Tb ×4 at 0.0000 0.0000 0.5000
Gd ×4 at 0.5000 0.0000 0.5000
Rh ×8 at 0.7500 0.2500 0.2500
Volume 79.7 Å³ per formula unit, formation energy -3.15 eV per formula unit

### Gd2RhZn
Space group Fm-3m (No. 225), 16 atoms in the conventional cell
Cell: a = 7.001 Å
Gd ×8 at 0.2500 0.7500 0.7500
Zn ×4 at 0.5000 0.0000 0.5000
Rh ×4 at 0.0000 0.0000 0.5000
Volume 85.8 Å³ per formula unit, formation energy -2.08 eV per formula unit